Relaxed crystal structures (calculated, ±0.03 eV per atom)

### MgWGe2O6
Space group P2_1/c (No. 14), 40 atoms in the conventional cell
Cell: a = 12.108 Å, b = 8.333 Å, c = 5.131 Å, β = 100.55 °
Mg ×4 at 0.7349 0.4080 0.3120; neighbours 5 O at 1.99–2.16 Å
Ge ×4 at 0.5790 0.3813 0.7927; neighbours 3 O at 1.87–1.98 Å
Ge ×4 at 0.9579 0.3547 0.7526; neighbours 4 O at 1.69–1.78 Å
W ×4 at 0.7888 0.6856 0.8591; neighbours 6 O at 1.93–2.10 Å, 2 W at 2.78 Å
O ×4 at 0.8927 0.2885 0.4312; neighbours 2 Ge at 1.78 Å, 1 Mg at 2.14 Å
O ×4 at 0.6540 0.2786 0.5515; neighbours 2 Ge at 1.87–1.98 Å, 2 Mg at 2.02–2.16 Å
O ×4 at 0.9174 0.9515 0.2669; neighbours 1 Ge at 1.69 Å, 1 W at 2.06 Å
O ×4 at 0.7038 0.9944 0.4524; neighbours 1 Ge at 1.89 Å, 1 W at 1.93 Å, 1 Mg at 1.99 Å
O ×4 at 0.2878 0.3713 0.5285; neighbours 2 W at 1.94–2.09 Å, 1 Mg at 2.05 Å
O ×4 at 0.1031 0.3479 0.7759; neighbours 1 Ge at 1.74 Å, 2 W at 2.09 Å
Volume 127.2 Å³ per formula unit, formation energy -19.81 eV per formula unit

---

### Mg2Y3Ge3O12
Space group Ia-3d (No. 230), 160 atoms in the conventional cell
Cell: a = 12.313 Å
Y ×24 at 0.6250 0.5000 0.7500; neighbours 8 O at 2.36–2.45 Å
Mg ×16 at 0.5000 0.5000 0.5000; neighbours 6 O at 2.08 Å
Ge ×24 at 0.3750 0.0000 0.2500; neighbours 4 O at 1.77 Å
O ×96 at 0.5941 0.6941 0.7820; neighbours 1 Ge at 1.77 Å, 1 Mg at 2.08 Å, 2 Y at 2.36–2.45 Å
Volume 233.4 Å³ per formula unit, formation energy -59.50 eV per formula unit
Same arrangement of atoms: Mg2Lu3Si3O12, Gd3Lu2Ga3O12, Ca3Lu2Ge3O12, Li3La3Mo2O12

---

### MgY2GeO6
Space group Fm-3m (No. 225), 40 atoms in the conventional cell
Cell: a = 7.499 Å
Y ×8 at 0.2500 0.2500 0.2500; neighbours 12 O at 2.65 Å
Mg ×4 at 0.5000 0.5000 0.0000; neighbours 6 O at 1.92 Å
Ge ×4 at 0.0000 0.0000 0.5000; neighbours 6 O at 1.83 Å
O ×24 at 0.7565 0.0000 0.5000; neighbours 1 Ge at 1.83 Å, 1 Mg at 1.92 Å, 4 Y at 2.65 Å
Volume 105.4 Å³ per formula unit, formation energy -30.61 eV per formula unit
Same arrangement of atoms: Ba2FeWO6, Sr2GdReO6, Cs2HgBiF6, Cs2HgSbBr6